## Relaxed crystal structure (calculated, machine-learned potential, ±4 kJ/mol per atom)

### Sr2U2O7
Space group Pm (No. 6), 11 atoms in the conventional cell
Cell: a = 6.614 Å, b = 3.990 Å, c = 6.904 Å, β = 110.15 °
Sr ×1 at 0.5140 0.0000 0.5043; neighbours 7 O at 2.47–2.68 Å
Sr ×1 at 0.5038 0.5000 0.0042; neighbours 8 O at 2.55–2.86 Å
U ×1 at 0.0052 0.0000 0.9868; neighbours 7 O at 1.98–2.51 Å
U ×1 at 0.9934 0.5000 0.5120; neighbours 6 O at 2.02–2.26 Å
O ×1 at 0.3183 0.5000 0.6015; neighbours 1 U at 2.02 Å, 3 Sr at 2.59–2.62 Å
O ×1 at 0.3232 0.0000 0.1159; neighbours 1 U at 1.98 Å, 3 Sr at 2.54–2.58 Å
O ×1 at 0.6676 0.5000 0.3971; neighbours 1 U at 2.02 Å, 3 Sr at 2.47–2.55 Å
O ×1 at 0.6850 0.0000 0.8897; neighbours 1 U at 1.99 Å, 3 Sr at 2.51–2.59 Å
O ×1 at 0.0622 0.5000 0.8554; neighbours 3 U at 2.26–2.28 Å, 1 Sr at 2.74 Å
O ×1 at 0.9438 0.0000 0.6066; neighbours 3 U at 2.16–2.51 Å, 1 Sr at 2.68 Å
O ×1 at 0.9633 0.5000 0.1865; neighbours 3 U at 2.19–2.49 Å, 1 Sr at 2.86 Å
Volume 171.1 Å³ per formula unit, formation energy -3751 kJ/mol